## Ternary oxides from TeO2 and oxides of group 4 (computed, ±8 kcal/mol)

element,reaction,reaction energy per formula unit formed (kcal/mol),change in volume (%)
Ti,TiO2 + 3 TeO2 -> TiTe3O8,−6,−1.6
Zr,ZrO2 + 3 TeO2 -> ZrTe3O8,−6,6.9
Hf,HfO2 + 3 TeO2 -> HfTe3O8,−8,6.3

---

## Ternary oxides from BaO and oxides of the 3d metals (±0.1 eV)

Mn: reaction MnO + 2 BaO -> Ba2MnO3; energy per formula unit of product -0.22 eV; change in volume 0.6 %. Cu: reaction CuO + 2 BaO -> Ba2CuO3; energy per formula unit of product -0.49 eV; change in volume -3.9 %. Zn: reaction ZnO + 2 BaO -> Ba2ZnO3; energy per formula unit of product -0.34 eV; change in volume -4.0 %.

---

## Crystal structures (±0.03 eV per atom)

Zn2PdO4
Space group Fd-3m (No. 227), 56 atoms in the conventional cell, origin choice 2
Cell: a = 8.566 Å
Zn ×16 at 0.5000 0.5000 0.0000; neighbours 6 O at 2.07 Å
Pd ×8 at 0.3750 0.8750 0.8750; neighbours 4 O at 1.98 Å
O ×32 at 0.7416 0.7416 0.2416; neighbours 1 Pd at 1.98 Å, 3 Zn at 2.07 Å
Volume 78.6 Å³ per formula unit, formation energy -5.44 eV per formula unit

---

Pm2O3
Space group C2/m (No. 12), 30 atoms in the conventional cell
Cell: a = 14.107 Å, b = 3.637 Å, c = 8.841 Å, β = 99.82 °
Pm ×4 at 0.4660 0.5000 0.1886; neighbours 7 O at 2.25–3.08 Å
Pm ×4 at 0.3648 0.0000 0.5099; neighbours 7 O at 2.30–2.69 Å
Pm ×4 at 0.1892 0.5000 0.1377; neighbours 7 O at 2.30–2.74 Å
O ×4 at 0.1293 0.0000 0.2875; neighbours 5 Pm at 2.32–2.54 Å
O ×4 at 0.0260 0.5000 0.6563; neighbours 4 Pm at 2.27–2.42 Å
O ×4 at 0.2012 0.0000 0.6287; neighbours 5 Pm at 2.30–3.08 Å
O ×2 at 0.5000 0.0000 0.0000; neighbours 6 Pm at 2.57–2.74 Å
O ×4 at 0.3247 0.5000 0.0259; neighbours 4 Pm at 2.25–2.31 Å
Volume 74.5 Å³ per formula unit, formation energy -18.96 eV per formula unit

---

Pm2O3
Space group Ia-3 (No. 206), 80 atoms in the conventional cell
Cell: a = 10.933 Å
Pm ×24 at 0.2500 0.2799 0.0000; neighbours 6 O at 2.32–2.41 Å
Pm ×8 at 0.5000 0.0000 0.0000; neighbours 6 O at 2.35 Å
O ×48 at 0.8996 0.1398 0.1291; neighbours 4 Pm at 2.32–2.41 Å
Volume 81.7 Å³ per formula unit, formation energy -19.01 eV per formula unit

---

PmRuO3
Space group Pm (No. 6), 5 atoms in the conventional cell
Cell: a = 3.930 Å, b = 3.870 Å, c = 3.985 Å, β = 98.78 °
Pm ×1 at 0.4816 0.5000 0.5617; neighbours 11 O at 2.40–3.22 Å
Ru ×1 at 0.0234 0.0000 0.0144; neighbours 6 O at 1.94–2.03 Å
O ×1 at 0.9267 0.0000 0.5008; neighbours 2 Ru at 2.02 Å, 4 Pm at 2.64–2.90 Å
O ×1 at 0.5106 0.0000 0.9198; neighbours 2 Ru at 1.99 Å, 4 Pm at 2.40–3.22 Å
O ×1 at 0.0578 0.5000 0.0032; neighbours 2 Ru at 1.94 Å, 3 Pm at 2.57–2.65 Å
Volume 59.9 Å³ per formula unit, formation energy -10.65 eV per formula unit

---

PmTiO3
Space group Pm-3m (No. 221), 5 atoms in the conventional cell
Cell: a = 3.876 Å
Pm ×1 at 0.0000 0.0000 0.0000; neighbours 12 O at 2.74 Å
Ti ×1 at 0.5000 0.5000 0.5000; neighbours 6 O at 1.94 Å
O ×3 at 0.0000 0.5000 0.5000; neighbours 2 Ti at 1.94 Å, 4 Pm at 2.74 Å
Volume 58.3 Å³ per formula unit, formation energy -17.01 eV per formula unit

---

Pr11O20
Space group P-1 (No. 2), 31 atoms in the conventional cell
Cell: a = 6.653 Å, b = 6.672 Å, c = 10.144 Å, α = 96.16 °, β = 90.05 °, γ = 99.76 °
Pr ×2 at 0.1791 0.1034 0.3640; neighbours 8 O at 2.36–2.55 Å
Pr ×2 at 0.3572 0.1454 0.7243; neighbours 7 O at 2.23–2.42 Å
Pr ×2 at 0.2727 0.6404 0.5253; neighbours 7 O at 2.24–2.50 Å
Pr ×2 at 0.5281 0.2653 0.0820; neighbours 7 O at 2.22–2.41 Å
Pr ×1 at 0.0000 0.0000 0.0000; neighbours 8 O at 2.32–2.64 Å
Pr ×2 at 0.1201 0.5545 0.1729; neighbours 7 O at 2.26–2.38 Å
O ×2 at 0.5465 0.1902 0.2974; neighbours 4 Pr at 2.25–2.52 Å
O ×2 at 0.0427 0.4378 0.3707; neighbours 4 Pr at 2.26–2.54 Å
O ×2 at 0.2061 0.2315 0.1518; neighbours 4 Pr at 2.24–2.40 Å
O ×2 at 0.3651 0.3371 0.5462; neighbours 4 Pr at 2.24–2.50 Å
O ×2 at 0.0406 0.1676 0.7964; neighbours 4 Pr at 2.25–2.55 Å
O ×2 at 0.8382 0.0592 0.4355; neighbours 4 Pr at 2.25–2.40 Å
O ×2 at 0.8575 0.3477 0.0404; neighbours 4 Pr at 2.22–2.64 Å
O ×2 at 0.3485 0.0338 0.9272; neighbours 4 Pr at 2.26–2.42 Å
O ×2 at 0.4738 0.5900 0.1258; neighbours 4 Pr at 2.25–2.41 Å
O ×2 at 0.3165 0.7953 0.3324; neighbours 4 Pr at 2.23–2.38 Å
Volume 441.1 Å³ per formula unit, formation energy -107.34 eV per formula unit

---

## Ternary oxides from CoO and oxides of group 14 (±0.08 eV)

| element | reaction | energy per formula unit of product (eV) |
| --- | --- | --- |
| C | CO2 + CoO ⟶ CoCO3 | -0.79 |
| Si | SiO2 + CoO ⟶ CoSiO3 | -0.16 |
| Ge | GeO2 + CoO ⟶ CoGeO3 | -0.24 |
| Sn | SnO2 + CoO ⟶ CoSnO3 | 0.05 |
| Pb | PbO2 + CoO ⟶ CoPbO3 | -0.13 |

---

## Ternary oxides from CdO and oxides of group 14 (±11 kJ/mol)

element,reaction,reaction energy per formula unit formed (kJ/mol)
Si,SiO2 + 2 CdO ⟶ Cd2SiO4,-36
Ge,GeO2 + 2 CdO ⟶ Cd2GeO4,-45
Sn,SnO2 + 2 CdO ⟶ Cd2SnO4,-21
Pb,PbO2 + 2 CdO ⟶ Cd2PbO4,-35

---

## Ternary oxides from Ho2O3 and oxides of group 14 (±0.18 eV)

element  reaction                   reaction energy per formula unit formed (eV)  change in volume (%)
Si       2 SiO2 + Ho2O3 ⟶ Ho2Si2O7  -1.10                                         -6.0
Ge       2 GeO2 + Ho2O3 ⟶ Ho2Ge2O7  -1.22                                         -6.5
Sn       2 SnO2 + Ho2O3 ⟶ Ho2Sn2O7  -0.92                                         -4.5
Pb       2 PbO2 + Ho2O3 ⟶ Pb2Ho2O7  -0.68                                         -3.2

---

## Ternary oxides from SiO2 and oxides of the alkali metals (±2 kcal/mol)

element  reaction               reaction energy per formula unit formed (kcal/mol)  change in volume (%)
Li       Li2O + SiO2 → Li2SiO3  -33                                                 -4.8
Na       Na2O + SiO2 → Na2SiO3  -52                                                 -3.5
K        K2O + SiO2 → K2SiO3    -62                                                 -2.5
Rb       Rb2O + SiO2 → Rb2SiO3  -65                                                 -2.1
Cs       Cs2O + SiO2 → Cs2SiO3  -61                                                 -5.0

---

## Ternary oxides from CdO and oxides of the pnictogens (±0.18 eV)

element: P, As, Sb
reaction: P2O5 + 2 CdO ⟶ Cd2P2O7, As2O5 + 2 CdO ⟶ Cd2As2O7, Sb2O5 + 2 CdO ⟶ Cd2Sb2O7
energy per formula unit of product (eV): -3.61, -2.21, -2.16
change in volume (%): 0.7, 10.3, 3.2